Relaxed crystal structures (calculated, machine-learned potential, ±3 kJ/mol per atom)

### MnBiO3
Space group C2/c (No. 15), 40 atoms in the conventional cell
Cell: a = 9.505 Å, b = 5.592 Å, c = 9.827 Å, β = 110.48 °
Mn ×4 at 0.5000 0.7141 0.7500
Mn ×4 at 0.7500 0.2500 0.0000
Bi ×8 at 0.8633 0.2161 0.3726
O ×8 at 0.9017 0.1728 0.9188
O ×8 at 0.3538 0.0676 0.1338
O ×8 at 0.1465 0.0458 0.3361
Volume 61.2 Å³ per formula unit, formation energy -775 kJ/mol

### Sr2PbMnBiO6
Space group P2 (No. 3), 22 atoms in the conventional cell
Cell: a = 5.405 Å, b = 5.305 Å, c = 12.218 Å, β = 102.56 °
Sr ×2 at 0.4258 0.5054 0.8470
Sr ×2 at 0.0757 0.0063 0.1536
Mn ×1 at 0.0000 0.5054 0.0000
Mn ×1 at 0.5000 0.0056 0.0000
Bi ×2 at 0.7042 0.9751 0.3719
Pb ×2 at 0.8225 0.4865 0.6274
O ×2 at 0.2484 0.2539 0.9956
O ×2 at 0.7507 0.7563 0.0042
O ×2 at 0.8859 0.5056 0.8103
O ×2 at 0.5736 0.0119 0.1982
O ×2 at 0.9275 0.0652 0.6380
O ×2 at 0.7678 0.5886 0.3572
Volume 171.0 Å³ per formula unit, formation energy -2309 kJ/mol

### ScMnBi2O6
Space group C2/c (No. 15), 40 atoms in the conventional cell
Cell: a = 9.587 Å, b = 5.748 Å, c = 9.780 Å, β = 107.25 °
Sc ×4 at 0.0000 0.7757 0.2500
Mn ×4 at 0.7500 0.2500 0.0000
Bi ×8 at 0.1364 0.7901 0.6269
O ×8 at 0.1572 0.4305 0.8772
O ×8 at 0.3490 0.4384 0.6615
O ×8 at 0.0942 0.8326 0.0849
Volume 128.7 Å³ per formula unit, formation energy -2008 kJ/mol

### Sr4Mn2Bi4O13
Space group Pna2_1 (No. 33), 184 atoms in the conventional cell
Cell: a = 21.754 Å, b = 23.461 Å, c = 5.396 Å
Sr ×4 at 0.3827 0.6807 0.7518
Sr ×4 at 0.2620 0.6672 0.2506
Sr ×4 at 0.1311 0.6503 0.7476
Sr ×4 at 0.9888 0.6491 0.2449
Sr ×4 at 0.8611 0.6679 0.7523
Sr ×4 at 0.7396 0.6810 0.2508
Sr ×4 at 0.6191 0.6904 0.7490
Sr ×4 at 0.5023 0.6906 0.2481
Mn ×4 at 0.3735 0.7601 0.2508
Mn ×4 at 0.2484 0.7414 0.7498
Mn ×4 at 0.1245 0.7257 0.2480
Mn ×4 at 0.9971 0.7250 0.7475
Bi ×4 at 0.3904 0.5668 0.2714
Bi ×4 at 0.2705 0.5586 0.7326
Bi ×4 at 0.1272 0.5550 0.2594
Bi ×4 at 0.9964 0.5536 0.7539
Bi ×4 at 0.8510 0.5584 0.2441
Bi ×4 at 0.7333 0.5687 0.7706
Bi ×4 at 0.6179 0.5741 0.2249
Bi ×4 at 0.5030 0.5734 0.7238
O ×4 at 0.4006 0.5749 0.6550
O ×4 at 0.2921 0.5624 0.3494
O ×4 at 0.1784 0.5512 0.6630
O ×4 at 0.0612 0.5843 0.9909
O ×4 at 0.0601 0.5857 0.4894
O ×4 at 0.9424 0.5482 0.1778
O ×4 at 0.8292 0.5680 0.8618
O ×4 at 0.7194 0.5751 0.1535
O ×4 at 0.6119 0.5809 0.8380
O ×4 at 0.5078 0.5819 0.3367
O ×4 at 0.3847 0.6537 0.2230
O ×4 at 0.2650 0.6474 0.7632
O ×4 at 0.1550 0.6390 0.2329
O ×4 at 0.9681 0.6394 0.7362
O ×4 at 0.8591 0.6503 0.2660
O ×4 at 0.7363 0.6568 0.7268
O ×4 at 0.6191 0.6616 0.2691
O ×4 at 0.5024 0.6605 0.7713
O ×4 at 0.4354 0.7613 0.9993
O ×4 at 0.4360 0.7578 0.4988
O ×4 at 0.3105 0.7508 0.0010
O ×4 at 0.3114 0.7479 0.5010
O ×4 at 0.1860 0.7411 0.9984
O ×4 at 0.1866 0.7377 0.4991
O ×4 at 0.0610 0.7269 0.9982
O ×4 at 0.0611 0.7270 0.4984
Volume 344.3 Å³ per formula unit, formation energy -4781 kJ/mol

### Sr2Mn3Bi2O2
Space group I4/mmm (No. 139), 18 atoms in the conventional cell
Cell: a = 4.277 Å, c = 20.380 Å
Sr ×4 at 0.5000 0.5000 0.0772
Mn ×2 at 0.0000 0.0000 0.0000
Mn ×4 at 0.5000 0.0000 0.2500
Bi ×4 at 0.5000 0.5000 0.3387
O ×4 at 0.0000 0.5000 0.5000
Volume 186.4 Å³ per formula unit, formation energy -1211 kJ/mol

### Sr3MnBiO6
Space group P2_1/c (No. 14), 44 atoms in the conventional cell
Cell: a = 5.272 Å, b = 23.813 Å, c = 7.458 Å, β = 134.74 °
Sr ×4 at 0.7472 0.0565 0.2385
Sr ×4 at 0.2367 0.1726 0.7303
Sr ×4 at 0.2339 0.3281 0.7287
Mn ×4 at 0.7349 0.2443 0.2306
Bi ×4 at 0.2564 0.5592 0.7453
O ×4 at 0.1558 0.4378 0.6482
O ×4 at 0.2652 0.7492 0.5196
O ×4 at 0.3293 0.4476 0.2418
O ×4 at 0.7396 0.1545 0.2369
O ×4 at 0.2345 0.2508 0.4802
O ×4 at 0.7223 0.3539 0.2211
Volume 166.3 Å³ per formula unit, formation energy -2691 kJ/mol

### SrMnBiTiO6
Space group P1 (No. 1), 10 atoms in the conventional cell
Cell: a = 5.411 Å, b = 5.470 Å, c = 5.591 Å, α = 61.24 °, β = 61.58 °, γ = 89.98 °
Sr ×1 at 0.9852 0.0097 0.0152
Ti ×1 at 0.2398 0.7614 0.5186
Mn ×1 at 0.7449 0.2447 0.5057
Bi ×1 at 0.4567 0.5291 0.0755
O ×1 at 0.5022 0.0496 0.4456
O ×1 at 0.0346 0.4455 0.5064
O ×1 at 0.0750 0.5157 0.9585
O ×1 at 0.4494 0.9510 0.0203
O ×1 at 0.9535 0.9511 0.5309
O ×1 at 0.5588 0.5420 0.4233
Volume 121.9 Å³ per formula unit, formation energy -2435 kJ/mol

### MnBiVO5
Space group P-1 (No. 2), 16 atoms in the conventional cell
Cell: a = 5.331 Å, b = 6.867 Å, c = 6.962 Å, α = 109.65 °, β = 108.55 °, γ = 96.01 °
Mn ×2 at 0.3241 0.3656 0.2235
V ×2 at 0.6560 0.1796 0.8831
Bi ×2 at 0.0922 0.7570 0.5296
O ×2 at 0.2190 0.6575 0.2260
O ×2 at 0.4322 0.0863 0.2933
O ×2 at 0.6262 0.7571 0.0819
O ×2 at 0.7360 0.4996 0.4486
O ×2 at 0.9055 0.2137 0.1309
Volume 110.5 Å³ per formula unit, formation energy -1566 kJ/mol